## Reaction energies between solids at 0 K (computed, machine-learned potential)

3 CaO + Ga2S3 → 3 CaS + Ga2O3   -2.08 ± 0.3 eV
2 Cs2O + ZrSe2 → 2 Cs2Se + ZrO2   -7.55 ± 0.3 eV